# Crystal structures (calculated, ±1.2 kcal/mol per atom)

### Li12CoCr3C4P4O28
Space group Pm (No. 6), 52 atoms in the conventional cell
Cell: a = 8.554 Å, b = 6.331 Å, c = 9.781 Å, β = 95.74 °
Li ×1 at 0.8942 0.5000 0.4092; neighbours 4 O at 1.86–2.11 Å
Li ×1 at 0.8890 0.5000 0.8974; neighbours 4 O at 1.82–2.09 Å
Li ×2 at 0.7337 0.7277 0.1432; neighbours 5 O at 2.08–2.25 Å
Li ×2 at 0.7305 0.7316 0.6398; neighbours 5 O at 2.08–2.20 Å
Li ×2 at 0.2691 0.2322 0.3613; neighbours 5 O at 2.08–2.20 Å
Li ×2 at 0.2665 0.2266 0.8590; neighbours 5 O at 2.08–2.25 Å
Li ×1 at 0.1107 0.0000 0.0975; neighbours 4 O at 1.82–2.08 Å
Li ×1 at 0.1121 0.0000 0.5968; neighbours 4 O at 1.81–2.08 Å
Cr ×1 at 0.6671 0.0000 0.4026; neighbours 6 O at 2.00–2.41 Å
Cr ×1 at 0.6667 0.0000 0.9004; neighbours 6 O at 2.00–2.42 Å
Cr ×1 at 0.3312 0.5000 0.0987; neighbours 6 O at 2.00–2.44 Å
Co ×1 at 0.3341 0.5000 0.6027; neighbours 6 O at 2.00–2.28 Å
P ×1 at 0.5930 0.5000 0.3694; neighbours 4 O at 1.52–1.55 Å
P ×1 at 0.5889 0.5000 0.8655; neighbours 4 O at 1.52–1.54 Å
P ×1 at 0.4067 0.0000 0.1310; neighbours 4 O at 1.52–1.54 Å
P ×1 at 0.4066 0.0000 0.6312; neighbours 4 O at 1.52–1.54 Å
C ×1 at 0.9606 0.0000 0.3372; neighbours 3 O at 1.27–1.31 Å
C ×1 at 0.9607 0.0000 0.8367; neighbours 3 O at 1.27–1.30 Å
C ×1 at 0.0373 0.5000 0.1641; neighbours 3 O at 1.26–1.31 Å
C ×1 at 0.0456 0.5000 0.6634; neighbours 3 O at 1.27–1.30 Å
O ×1 at 0.9473 0.0000 0.4650; neighbours 1 C at 1.27 Å, 1 Li at 1.81 Å, 1 Cr at 2.41 Å
O ×1 at 0.9039 0.5000 0.2138; neighbours 1 C at 1.28 Å, 3 Li at 1.92–2.11 Å
O ×1 at 0.9470 0.0000 0.9643; neighbours 1 C at 1.27 Å, 1 Li at 1.82 Å, 1 Cr at 2.42 Å
O ×1 at 0.8313 0.0000 0.2539; neighbours 1 C at 1.31 Å, 1 Cr at 2.12 Å, 2 Li at 2.16 Å
O ×1 at 0.9056 0.5000 0.7010; neighbours 1 C at 1.29 Å, 3 Li at 1.94–2.14 Å
O ×1 at 0.8323 0.0000 0.7528; neighbours 1 C at 1.30 Å, 1 Cr at 2.12 Å, 2 Li at 2.16 Å
O ×2 at 0.6936 0.6877 0.4286; neighbours 1 P at 1.55 Å, 1 Cr at 2.00 Å, 2 Li at 2.08–2.11 Å
O ×2 at 0.6922 0.6873 0.9201; neighbours 1 P at 1.54 Å, 1 Cr at 2.00 Å, 2 Li at 2.09–2.19 Å
O ×1 at 0.5720 0.0000 0.0857; neighbours 1 P at 1.52 Å, 1 Cr at 2.06 Å, 2 Li at 2.25 Å
O ×1 at 0.5855 0.5000 0.2120; neighbours 1 P at 1.53 Å, 2 Li at 2.08 Å, 1 Cr at 2.34 Å
O ×1 at 0.5728 0.0000 0.5878; neighbours 1 P at 1.52 Å, 1 Cr at 2.06 Å, 2 Li at 2.20 Å
O ×1 at 0.5703 0.5000 0.7071; neighbours 1 P at 1.54 Å, 2 Li at 2.15 Å, 1 Co at 2.17 Å
O ×1 at 0.4162 0.0000 0.2881; neighbours 1 P at 1.53 Å, 2 Li at 2.11 Å, 1 Cr at 2.32 Å
O ×1 at 0.4272 0.5000 0.4126; neighbours 1 P at 1.52 Å, 1 Co at 2.09 Å, 2 Li at 2.20 Å
O ×1 at 0.4151 0.0000 0.7886; neighbours 1 P at 1.53 Å, 2 Li at 2.08 Å, 1 Cr at 2.31 Å
O ×1 at 0.4271 0.5000 0.9159; neighbours 1 P at 1.52 Å, 1 Cr at 2.04 Å, 2 Li at 2.25 Å
O ×2 at 0.3061 0.8123 0.0724; neighbours 1 P at 1.54 Å, 1 Cr at 2.00 Å, 2 Li at 2.08 Å
O ×2 at 0.3070 0.1887 0.5730; neighbours 1 P at 1.54 Å, 1 Co at 2.00 Å, 2 Li at 2.08 Å
O ×1 at 0.1675 0.5000 0.2458; neighbours 1 C at 1.31 Å, 1 Cr at 2.11 Å, 2 Li at 2.17 Å
O ×1 at 0.0952 0.0000 0.2901; neighbours 1 C at 1.28 Å, 3 Li at 1.90–2.16 Å
O ×1 at 0.1679 0.5000 0.7535; neighbours 1 C at 1.30 Å, 2 Li at 2.14 Å, 1 Co at 2.15 Å
O ×1 at 0.0475 0.5000 0.0360; neighbours 1 C at 1.26 Å, 1 Li at 1.82 Å, 1 Cr at 2.44 Å
O ×1 at 0.0958 0.0000 0.7900; neighbours 1 C at 1.28 Å, 3 Li at 1.91–2.11 Å
O ×1 at 0.0708 0.5000 0.5373; neighbours 1 C at 1.27 Å, 1 Li at 1.86 Å, 1 Co at 2.28 Å
Volume 527.0 Å³ per formula unit, formation energy -2701 kcal/mol

---

### Li12Co3CrC4P4O28
Space group Pm (No. 6), 52 atoms in the conventional cell
Cell: a = 8.422 Å, b = 6.327 Å, c = 9.791 Å, β = 96.02 °
Li ×1 at 0.8903 0.0000 0.3949; neighbours 4 O at 1.82–2.07 Å
Li ×1 at 0.8946 0.0000 0.9061; neighbours 4 O at 1.86–2.08 Å
Li ×2 at 0.7287 0.2349 0.1341; neighbours 5 O at 2.05–2.18 Å
Li ×2 at 0.7308 0.2300 0.6367; neighbours 5 O at 2.10–2.19 Å
Li ×2 at 0.2701 0.7298 0.3622; neighbours 5 O at 2.08–2.19 Å
Li ×2 at 0.2717 0.7348 0.8650; neighbours 5 O at 2.11–2.18 Å
Li ×1 at 0.1051 0.5000 0.0995; neighbours 4 O at 1.86–2.09 Å
Li ×1 at 0.1039 0.5000 0.5998; neighbours 4 O at 1.87–2.10 Å
Cr ×1 at 0.3315 0.0000 0.6016; neighbours 6 O at 2.00–2.40 Å
Co ×1 at 0.6671 0.5000 0.3937; neighbours 6 O at 2.00–2.27 Å
Co ×1 at 0.6678 0.5000 0.8944; neighbours 6 O at 2.00–2.27 Å
Co ×1 at 0.3339 0.0000 0.1050; neighbours 6 O at 2.00–2.24 Å
P ×1 at 0.5894 0.0000 0.3655; neighbours 4 O at 1.52–1.54 Å
P ×1 at 0.5932 0.0000 0.8691; neighbours 4 O at 1.52–1.54 Å
P ×1 at 0.4106 0.5000 0.1336; neighbours 4 O at 1.52–1.55 Å
P ×1 at 0.4113 0.5000 0.6335; neighbours 4 O at 1.52–1.54 Å
C ×1 at 0.9586 0.5000 0.3365; neighbours 3 O at 1.27–1.30 Å
C ×1 at 0.9591 0.5000 0.8367; neighbours 3 O at 1.27–1.30 Å
C ×1 at 0.0431 0.0000 0.1629; neighbours 3 O at 1.28–1.30 Å
C ×1 at 0.0352 0.0000 0.6634; neighbours 3 O at 1.27–1.30 Å
O ×1 at 0.9325 0.5000 0.4622; neighbours 1 C at 1.27 Å, 1 Li at 1.87 Å, 1 Co at 2.27 Å
O ×1 at 0.9005 0.0000 0.1978; neighbours 1 C at 1.28 Å, 3 Li at 1.94–2.12 Å
O ×1 at 0.9336 0.5000 0.9627; neighbours 1 C at 1.27 Å, 1 Li at 1.86 Å, 1 Co at 2.27 Å
O ×1 at 0.8354 0.5000 0.2453; neighbours 1 C at 1.30 Å, 1 Co at 2.13 Å, 2 Li at 2.15 Å
O ×1 at 0.8988 0.0000 0.7100; neighbours 1 C at 1.28 Å, 3 Li at 1.92–2.10 Å
O ×1 at 0.8351 0.5000 0.7461; neighbours 1 C at 1.30 Å, 1 Co at 2.13 Å, 2 Li at 2.15 Å
O ×2 at 0.6940 0.1881 0.4189; neighbours 1 P at 1.54 Å, 1 Co at 2.00 Å, 2 Li at 2.07–2.14 Å
O ×2 at 0.6955 0.1886 0.9263; neighbours 1 P at 1.54 Å, 1 Co at 2.00 Å, 2 Li at 2.05–2.08 Å
O ×1 at 0.5749 0.5000 0.0834; neighbours 1 P at 1.52 Å, 1 Co at 2.08 Å, 2 Li at 2.15 Å
O ×1 at 0.5679 0.0000 0.2071; neighbours 1 P at 1.54 Å, 1 Co at 2.11 Å, 2 Li at 2.18 Å
O ×1 at 0.5750 0.5000 0.5822; neighbours 1 P at 1.52 Å, 1 Co at 2.08 Å, 2 Li at 2.19 Å
O ×1 at 0.5816 0.0000 0.7115; neighbours 1 P at 1.54 Å, 2 Li at 2.10 Å, 1 Cr at 2.26 Å
O ×1 at 0.4305 0.5000 0.2924; neighbours 1 P at 1.55 Å, 1 Co at 2.13 Å, 2 Li at 2.15 Å
O ×1 at 0.4255 0.0000 0.4172; neighbours 1 P at 1.52 Å, 1 Cr at 2.05 Å, 2 Li at 2.19 Å
O ×1 at 0.4319 0.5000 0.7920; neighbours 1 P at 1.54 Å, 1 Co at 2.13 Å, 2 Li at 2.18 Å
O ×1 at 0.4256 0.0000 0.9145; neighbours 1 P at 1.52 Å, 1 Co at 2.09 Å, 2 Li at 2.14 Å
O ×2 at 0.3057 0.3119 0.0800; neighbours 1 P at 1.54 Å, 1 Co at 2.00 Å, 2 Li at 2.09–2.11 Å
O ×2 at 0.3057 0.6873 0.5792; neighbours 1 P at 1.54 Å, 1 Cr at 2.00 Å, 2 Li at 2.10–2.13 Å
O ×1 at 0.1655 0.0000 0.2549; neighbours 1 C at 1.30 Å, 1 Co at 2.15 Å, 2 Li at 2.15 Å
O ×1 at 0.1006 0.5000 0.2995; neighbours 1 C at 1.29 Å, 3 Li at 1.96–2.08 Å
O ×1 at 0.1656 0.0000 0.7478; neighbours 1 C at 1.30 Å, 1 Cr at 2.10 Å, 2 Li at 2.17 Å
O ×1 at 0.0712 0.0000 0.0373; neighbours 1 C at 1.28 Å, 1 Li at 1.86 Å, 1 Co at 2.24 Å
O ×1 at 0.1006 0.5000 0.7992; neighbours 1 C at 1.28 Å, 3 Li at 1.95–2.12 Å
O ×1 at 0.0490 0.0000 0.5358; neighbours 1 C at 1.27 Å, 1 Li at 1.82 Å, 1 Cr at 2.40 Å
Volume 518.8 Å³ per formula unit, formation energy -2657 kcal/mol

---

### Li6CoCrC2P2O14
Space group Pm (No. 6), 26 atoms in the conventional cell
Cell: a = 4.894 Å, b = 6.326 Å, c = 8.485 Å, β = 95.87 °
Li ×1 at 0.1973 0.5000 0.1111; neighbours 4 O at 1.81–2.07 Å
Li ×1 at 0.8031 0.0000 0.8950; neighbours 4 O at 1.87–2.11 Å
Li ×2 at 0.7262 0.7310 0.2689; neighbours 5 O at 2.07–2.19 Å
Li ×2 at 0.2787 0.2311 0.7303; neighbours 5 O at 2.11–2.19 Å
Cr ×1 at 0.8001 0.5000 0.6668; neighbours 6 O at 2.00–2.40 Å
Co ×1 at 0.2097 0.0000 0.3326; neighbours 6 O at 2.00–2.29 Å
P ×1 at 0.2630 0.5000 0.4068; neighbours 4 O at 1.53–1.54 Å
P ×1 at 0.7328 0.0000 0.5886; neighbours 4 O at 1.51–1.54 Å
C ×1 at 0.3270 0.0000 0.0422; neighbours 3 O at 1.27–1.30 Å
C ×1 at 0.6748 0.5000 0.9619; neighbours 3 O at 1.27–1.30 Å
O ×1 at 0.0747 0.0000 0.0664; neighbours 1 C at 1.27 Å, 1 Li at 1.87 Å, 1 Co at 2.29 Å
O ×1 at 0.5840 0.5000 0.0982; neighbours 1 C at 1.28 Å, 3 Li at 1.91–2.12 Å
O ×1 at 0.5065 0.0000 0.1658; neighbours 1 C at 1.30 Å, 1 Co at 2.13 Å, 2 Li at 2.15 Å
O ×1 at 0.8325 0.0000 0.4255; neighbours 1 P at 1.51 Å, 1 Co at 2.08 Å, 2 Li at 2.19 Å
O ×1 at 0.5775 0.5000 0.4176; neighbours 1 P at 1.53 Å, 2 Li at 2.11 Å, 1 Cr at 2.28 Å
O ×1 at 0.4156 0.0000 0.5700; neighbours 1 P at 1.54 Å, 2 Li at 2.15 Å, 1 Co at 2.16 Å
O ×1 at 0.1725 0.5000 0.5735; neighbours 1 P at 1.53 Å, 1 Cr at 2.06 Å, 2 Li at 2.19 Å
O ×1 at 0.5051 0.5000 0.8330; neighbours 1 C at 1.30 Å, 1 Cr at 2.12 Å, 2 Li at 2.16 Å
O ×1 at 0.4045 0.0000 0.9018; neighbours 1 C at 1.29 Å, 3 Li at 1.96–2.11 Å
O ×1 at 0.9297 0.5000 0.9468; neighbours 1 C at 1.27 Å, 1 Li at 1.81 Å, 1 Cr at 2.40 Å
O ×2 at 0.1479 0.6887 0.3059; neighbours 1 P at 1.54 Å, 1 Co at 2.00 Å, 2 Li at 2.07 Å
O ×2 at 0.8421 0.8127 0.6932; neighbours 1 P at 1.54 Å, 1 Cr at 2.00 Å, 2 Li at 2.11–2.15 Å
Volume 261.3 Å³ per formula unit, formation energy -1339 kcal/mol

---

### Co3CrC16NO14
Space group P2_1/m (No. 11), 70 atoms in the conventional cell
Cell: a = 8.810 Å, b = 10.596 Å, c = 11.483 Å, β = 90.76 °
Cr ×2 at 0.4172 0.7500 0.3796; neighbours 6 C at 1.88–1.95 Å
Co ×4 at 0.7507 0.1339 0.1331; neighbours 4 C at 1.80–1.89 Å, 2 Co at 2.46 Å
Co ×2 at 0.9702 0.2500 0.2149; neighbours 4 C at 1.80–1.89 Å, 2 Co at 2.47 Å
C ×4 at 0.4502 0.8883 0.8859; neighbours 1 O at 1.14 Å, 1 Co at 1.80 Å
C ×2 at 0.5233 0.2500 0.7771; neighbours 1 O at 1.15 Å, 1 Cr at 1.88 Å
C ×2 at 0.3460 0.7500 0.5400; neighbours 1 N at 1.18 Å, 1 Cr at 1.95 Å
C ×4 at 0.2156 0.4860 0.7940; neighbours 1 O at 1.14 Å, 1 Co at 1.80 Å
C ×2 at 0.7934 0.2500 0.6631; neighbours 1 O at 1.14 Å, 1 Cr at 1.91 Å
C ×2 at 0.7640 0.2500 0.2581; neighbours 1 N at 1.35 Å, 3 Co at 1.89 Å
C ×2 at 0.3797 0.2500 0.5589; neighbours 1 O at 1.14 Å, 1 Cr at 1.92 Å
C ×4 at 0.9561 0.6236 0.6957; neighbours 1 O at 1.14 Å, 1 Co at 1.80 Å
C ×4 at 0.4230 0.9294 0.3759; neighbours 1 O at 1.14 Å, 1 Cr at 1.90 Å
C ×4 at 0.8222 0.1023 0.9872; neighbours 1 O at 1.14 Å, 1 Co at 1.83 Å
C ×2 at 0.0912 0.2500 0.0861; neighbours 1 O at 1.14 Å, 1 Co at 1.84 Å
N ×2 at 0.2978 0.7500 0.6353; neighbours 2 C at 1.18–1.35 Å
O ×4 at 0.0857 0.4550 0.3641; neighbours 1 C at 1.14 Å
O ×4 at 0.5774 0.5944 0.8956; neighbours 1 C at 1.14 Å
O ×4 at 0.5685 0.9630 0.6300; neighbours 1 C at 1.14 Å
O ×4 at 0.8010 0.8932 0.2542; neighbours 1 C at 1.14 Å
O ×4 at 0.8683 0.0818 0.8969; neighbours 1 C at 1.14 Å
O ×2 at 0.9203 0.2500 0.6840; neighbours 1 C at 1.14 Å
O ×2 at 0.1605 0.2500 0.0031; neighbours 1 C at 1.14 Å
O ×2 at 0.7390 0.7500 0.4820; neighbours 1 C at 1.14 Å
O ×2 at 0.5102 0.7500 0.1264; neighbours 1 C at 1.15 Å
Volume 536.0 Å³ per formula unit, formation energy -498 kcal/mol

---

### CsCoH24C14N8
Space group C2/m (No. 12), 96 atoms in the conventional cell
Cell: a = 14.911 Å, b = 9.034 Å, c = 8.599 Å, β = 123.36 °
Cs ×2 at 0.5000 0.0000 0.5000; neighbours 6 N at 3.21–3.26 Å
Co ×2 at 0.0000 0.0000 0.0000; neighbours 6 C at 1.89 Å
H ×4 at 0.8140 0.0000 0.5439; neighbours 1 C at 1.08 Å
H ×8 at 0.6903 0.9012 0.4074; neighbours 1 C at 1.09 Å
H ×4 at 0.6508 0.0000 0.9644; neighbours 1 C at 1.09 Å
H ×8 at 0.5964 0.9009 0.0742; neighbours 1 C at 1.09 Å
H ×8 at 0.3845 0.3660 0.3953; neighbours 1 C at 1.09 Å
H ×8 at 0.8163 0.8689 0.1475; neighbours 1 C at 1.09 Å
H ×8 at 0.7611 0.7684 0.2546; neighbours 1 C at 1.09 Å
C ×4 at 0.8497 0.0000 0.8900; neighbours 1 N at 1.17 Å, 1 Co at 1.89 Å
C ×8 at 0.4830 0.3509 0.8309; neighbours 1 N at 1.17 Å, 1 Co at 1.89 Å
C ×4 at 0.7346 0.0000 0.4165; neighbours 3 H at 1.08 Å, 1 N at 1.49 Å
C ×4 at 0.6389 0.0000 0.0783; neighbours 3 H at 1.09 Å, 1 N at 1.49 Å
C ×8 at 0.8067 0.8656 0.2638; neighbours 3 H at 1.09 Å, 1 N at 1.49 Å
N ×4 at 0.7569 0.0000 0.8200; neighbours 1 C at 1.17 Å, 1 Cs at 3.26 Å
N ×8 at 0.4721 0.2577 0.7278; neighbours 1 C at 1.17 Å, 1 Cs at 3.21 Å
N ×4 at 0.7466 0.0000 0.2557; neighbours 4 C at 1.49 Å
Volume 483.7 Å³ per formula unit, formation energy -98 kcal/mol

---

### Cs2LiCoC6N6
Space group Fm-3m (No. 225), 64 atoms in the conventional cell
Cell: a = 10.403 Å
Cs ×8 at 0.7500 0.2500 0.2500; neighbours 12 N at 3.70 Å
Li ×4 at 0.0000 0.0000 0.0000; neighbours 6 N at 2.16 Å
Co ×4 at 0.5000 0.0000 0.0000; neighbours 6 C at 1.88 Å
C ×24 at 0.0000 0.1805 0.5000; neighbours 1 N at 1.16 Å, 1 Co at 1.88 Å
N ×24 at 0.0000 0.2924 0.5000; neighbours 1 C at 1.16 Å, 1 Li at 2.16 Å, 4 Cs at 3.70 Å
Volume 281.4 Å³ per formula unit, formation energy -92 kcal/mol
Same arrangement of atoms: Cs2LiCrC6N6, Cs2LiIrC6N6, Rb2MnFeC6N6, Cs2NiFeC6N6

---

### DyCoC
Space group P4/mmm (No. 123), 3 atoms in the conventional cell
Cell: a = 3.528 Å, c = 3.636 Å
Dy ×1 at 0.5000 0.5000 0.0000; neighbours 4 C at 2.49 Å, 8 Co at 3.09 Å, 6 Dy at 3.53–3.64 Å
Co ×1 at 0.0000 0.0000 0.5000; neighbours 2 C at 1.82 Å, 8 Dy at 3.09 Å
C ×1 at 0.0000 0.0000 0.0000; neighbours 2 Co at 1.82 Å, 4 Dy at 2.49 Å
Volume 45.3 Å³ per formula unit, formation energy -22 kcal/mol
Same arrangement of atoms: TbCoC, HoCoC

---

### DyCoC
Space group P4_2/mmc (No. 131), 6 atoms in the conventional cell
Cell: a = 3.626 Å, c = 6.855 Å
Dy ×2 at 0.5000 0.5000 0.7500; neighbours 4 C at 2.49 Å, 8 Co at 3.08 Å, 6 Dy at 3.43–3.63 Å
Co ×2 at 0.0000 0.0000 0.0000; neighbours 2 C at 1.81 Å, 8 Dy at 3.08 Å, 2 Co at 3.43 Å
C ×2 at 0.0000 0.5000 0.5000; neighbours 2 Co at 1.81 Å, 4 Dy at 2.49 Å
Volume 45.1 Å³ per formula unit, formation energy -25 kcal/mol
Same arrangement of atoms: LuCoC, ErCoC, HoCoC, TmCoC